# Crystal structures (calculated, from a machine-learned potential, ±5 kJ/mol per atom)

Nd3Cu4Ge4
Space group Immm (No. 71), 22 atoms in the conventional cell
Cell: a = 4.283 Å, b = 6.677 Å, c = 14.135 Å
Nd ×4 at 0.5000 0.5000 0.3672
Nd ×2 at 0.0000 0.5000 0.0000
Cu ×8 at 0.5000 0.6865 0.1664
Ge ×4 at 0.5000 0.8122 0.0000
Ge ×4 at 0.0000 0.5000 0.2162
Volume 202.1 Å³ per formula unit, formation energy -751 kJ/mol

---

Li7MnO5F
Space group P1 (No. 1), 14 atoms in the conventional cell
Cell: a = 5.207 Å, b = 5.317 Å, c = 5.647 Å, α = 91.13 °, β = 115.74 °, γ = 118.47 °
Li ×1 at 0.8985 0.7798 0.3746
Li ×1 at 0.6347 0.1055 0.3814
Li ×1 at 0.7418 0.5102 0.6515
Li ×1 at 0.8318 0.3790 0.0842
Li ×1 at 0.4251 0.8793 0.6496
Li ×1 at 0.1878 0.2555 0.6670
Li ×1 at 0.3162 0.6715 0.9984
Mn ×1 at 0.0040 0.9869 0.0122
O ×1 at 0.9082 0.1035 0.2628
O ×1 at 0.8813 0.2356 0.7905
O ×1 at 0.5867 0.6466 0.8290
O ×1 at 0.1899 0.7990 0.2494
O ×1 at 0.1413 0.8990 0.7721
F ×1 at 0.5417 0.3920 0.2679
Volume 118.6 Å³ per formula unit, formation energy -2973 kJ/mol

---

CaLaCrVO6
Space group Pc (No. 7), 20 atoms in the conventional cell
Cell: a = 5.377 Å, b = 5.402 Å, c = 9.363 Å, β = 124.69 °
Ca ×2 at 0.7433 0.2857 0.2495
La ×2 at 0.2548 0.7757 0.2514
V ×2 at 0.4995 0.2505 0.4996
Cr ×2 at 0.0007 0.7507 0.5005
O ×2 at 0.8106 0.2650 0.7490
O ×2 at 0.2585 0.5352 0.0291
O ×2 at 0.6850 0.5308 0.4648
O ×2 at 0.3265 0.0344 0.0399
O ×2 at 0.7420 0.0417 0.4656
O ×2 at 0.1791 0.7616 0.7507
Volume 111.8 Å³ per formula unit, formation energy -2955 kJ/mol

---

NaMgNiO2
Space group P2/m (No. 10), 5 atoms in the conventional cell
Cell: a = 5.201 Å, b = 2.797 Å, c = 5.453 Å, β = 110.55 °
Na ×1 at 0.0000 0.0000 0.5000
Mg ×1 at 0.5000 0.0000 0.0000
Ni ×1 at 0.0000 0.0000 0.0000
O ×2 at 0.7912 0.5000 0.1361
Volume 74.3 Å³ per formula unit, formation energy -759 kJ/mol

# Crystal structures (±1.2 kcal/mol per atom)

### Yb3InC
Space group Pm-3m (No. 221), 5 atoms in the conventional cell
Cell: a = 4.800 Å
Yb ×3 at 0.0000 0.5000 0.0000; neighbours 2 C at 2.40 Å, 4 In at 3.39 Å, 8 Yb at 3.39 Å
In ×1 at 0.5000 0.5000 0.5000; neighbours 12 Yb at 3.39 Å
C ×1 at 0.0000 0.0000 0.0000; neighbours 6 Yb at 2.40 Å
Volume 110.6 Å³ per formula unit, formation energy -36 kcal/mol
Same arrangement of atoms: Pd3SnC, Mn3SnH, Sc3InC, K3AuO

### MgV4O6F4
Space group P-1 (No. 2), 15 atoms in the conventional cell
Cell: a = 4.897 Å, b = 5.497 Å, c = 6.714 Å, α = 75.43 °, β = 70.79 °, γ = 89.98 °
Mg ×1 at 0.5000 0.5000 0.0000; neighbours 6 O at 1.91–2.04 Å
V ×2 at 0.9368 0.3245 0.2105; neighbours 4 O at 1.67–2.31 Å, 2 F at 1.93–1.95 Å, 1 V at 2.86 Å
V ×2 at 0.5889 0.1636 0.7867; neighbours 4 O at 1.87–2.18 Å, 2 F at 1.93–1.98 Å, 1 V at 2.82 Å
O ×2 at 0.2144 0.3668 0.9093; neighbours 1 Mg at 1.91 Å, 3 V at 1.94–2.18 Å
O ×2 at 0.3772 0.8473 0.9204; neighbours 3 V at 1.87–2.31 Å, 1 Mg at 2.00 Å
O ×2 at 0.8343 0.5241 0.7146; neighbours 2 V at 1.67–2.18 Å, 1 Mg at 2.04 Å
F ×2 at 0.6077 0.2478 0.4846; neighbours 2 V at 1.93–1.95 Å
F ×2 at 0.0343 0.9825 0.2956; neighbours 2 V at 1.93–1.98 Å
Volume 164.5 Å³ per formula unit, formation energy -922 kcal/mol

### RbLiCl2
Space group Cmcm (No. 63), 16 atoms in the conventional cell
Cell: a = 4.077 Å, b = 14.273 Å, c = 7.103 Å
Rb ×4 at 0.5000 0.3707 0.2500; neighbours 8 Cl at 3.27–3.66 Å
Li ×4 at 0.0000 0.3955 0.7500; neighbours 4 Cl at 2.32–2.38 Å
Cl ×4 at 0.0000 0.5000 0.5000; neighbours 2 Li at 2.32 Å, 4 Rb at 3.27 Å
Cl ×4 at 0.0000 0.1910 0.2500; neighbours 2 Li at 2.38 Å, 4 Rb at 3.28–3.66 Å
Volume 103.3 Å³ per formula unit, formation energy -203 kcal/mol

### BaO2
Space group I4/mmm (No. 139), 6 atoms in the conventional cell
Cell: a = 3.779 Å, c = 6.819 Å
Ba ×2 at 0.0000 0.0000 0.0000; neighbours 10 O at 2.66–2.78 Å
O ×4 at 0.5000 0.5000 0.8903; neighbours 1 O at 1.50 Å, 5 Ba at 2.66–2.78 Å
Volume 48.7 Å³ per formula unit, formation energy -152 kcal/mol
Same arrangement of atoms: RbO2